# Crystal structures (computed, machine-learned potential, ±0.03 eV/atom)

### Na3CaScP2SO12
Space group Cc (No. 9), 80 atoms in the conventional cell
Cell: a = 15.321 Å, b = 9.161 Å, c = 9.149 Å, β = 125.38 °
Na ×4 at 0.1678 0.4330 0.1059; neighbours 7 O at 2.38–2.85 Å
Na ×4 at 0.3226 0.9300 0.3835; neighbours 7 O at 2.28–2.97 Å
Na ×4 at 0.2284 0.2255 0.4624; neighbours 6 O at 2.32–2.98 Å
Ca ×4 at 0.6011 0.7409 0.6483; neighbours 6 O at 2.19–2.39 Å
Sc ×4 at 0.4020 0.2486 0.3577; neighbours 6 O at 2.01–2.27 Å
P ×4 at 0.4975 0.0508 0.7388; neighbours 4 O at 1.52–1.56 Å
P ×4 at 0.1614 0.1021 0.0443; neighbours 4 O at 1.51–1.56 Å
S ×4 at 0.8475 0.0760 0.4745; neighbours 4 O at 1.44–1.48 Å
O ×4 at 0.5615 0.9626 0.6910; neighbours 1 P at 1.52 Å, 1 Ca at 2.22 Å, 1 Na at 2.38 Å
O ×4 at 0.4583 0.6074 0.5503; neighbours 1 S at 1.44 Å, 1 Ca at 2.19 Å
O ×4 at 0.6901 0.6327 0.9153; neighbours 1 P at 1.51 Å, 1 Ca at 2.23 Å, 1 Na at 2.28 Å
O ×4 at 0.4333 0.0555 0.2774; neighbours 1 P at 1.56 Å, 1 Sc at 2.08 Å, 2 Na at 2.65–2.97 Å
O ×4 at 0.5495 0.3329 0.4728; neighbours 1 P at 1.56 Å, 1 Sc at 2.01 Å, 1 Na at 2.85 Å
O ×4 at 0.3251 0.3895 0.1081; neighbours 1 S at 1.48 Å, 1 Sc at 2.27 Å, 1 Na at 2.43 Å
O ×4 at 0.5738 0.8561 0.4023; neighbours 1 P at 1.52 Å, 1 Ca at 2.29 Å, 2 Na at 2.42–2.48 Å
O ×4 at 0.1717 0.0605 0.5837; neighbours 1 P at 1.52 Å, 1 Ca at 2.23 Å, 2 Na at 2.32–2.35 Å
O ×4 at 0.7781 0.8391 0.8086; neighbours 1 S at 1.47 Å, 1 Ca at 2.39 Å, 3 Na at 2.54–2.98 Å
O ×4 at 0.4142 0.1433 0.5731; neighbours 1 P at 1.55 Å, 1 Sc at 2.10 Å, 2 Na at 2.45–2.52 Å
O ×4 at 0.8253 0.9189 0.4275; neighbours 1 S at 1.48 Å, 1 Sc at 2.26 Å, 2 Na at 2.45–2.51 Å
O ×4 at 0.2408 0.1835 0.2244; neighbours 1 P at 1.56 Å, 1 Sc at 2.11 Å, 3 Na at 2.32–2.64 Å
Volume 261.8 Å³ per formula unit, formation energy -2.718 eV/atom

---

### Na5Ca2Sc2P3S3O24
Space group P1 (No. 1), 117 atoms in the conventional cell
Cell: a = 8.965 Å, b = 9.017 Å, c = 22.309 Å, α = 90.74 °, β = 90.16 °, γ = 119.53 °
Na: neighbours 5 to 7 O at 2.22–3.05 Å
Ca: neighbours 6 to 7 O at 2.18–3.13 Å
Sc: neighbours 6 O at 2.00–2.26 Å
P: neighbours 4 O at 1.51–1.57 Å
S: neighbours 4 O at 1.44–1.50 Å
O: neighbours 0 to 1 P at 1.51–1.57 Å, 0 to 1 Ca at 2.18–3.13 Å, 0 to 3 Na at 2.22–3.05 Å, 0 to 1 S at 1.44–1.50 Å, 0 to 1 Sc at 2.00–2.26 Å
Volume 523.0 Å³ per formula unit, formation energy -2.629 eV/atom

---

### NaCaSn3P3S3O24
Space group P1 (No. 1), 105 atoms in the conventional cell
Cell: a = 8.364 Å, b = 8.372 Å, c = 22.669 Å, α = 90.48 °, β = 90.18 °, γ = 119.39 °
Na: neighbours 6 to 8 O at 2.31–2.95 Å
Ca: neighbours 6 to 8 O at 2.19–3.02 Å
Sn: neighbours 6 O at 1.95–2.12 Å
P: neighbours 4 O at 1.48–1.57 Å
S: neighbours 4 O at 1.43–1.52 Å
O: neighbours 0 to 1 S at 1.43–1.52 Å, 0 to 1 Sn at 1.95–2.12 Å, 0 to 1 Ca at 2.19–3.02 Å, 0 to 1 P at 1.48–1.57 Å, 0 to 1 Na at 2.31–2.95 Å
Volume 461.0 Å³ per formula unit, formation energy -2.130 eV/atom

---

### NaCaSnPS2O12
Space group Cc (No. 9), 216 atoms in the conventional cell
Cell: a = 14.980 Å, b = 8.756 Å, c = 23.511 Å, β = 90.87 °
Na ×4 at 0.9092 0.9485 0.5072; neighbours 5 O at 2.27–2.56 Å
Na ×4 at 0.5671 0.9576 0.1779; neighbours 6 O at 2.30–2.62 Å
Na ×4 at 0.4031 0.8675 0.8468; neighbours 6 O at 2.23–2.86 Å
Ca ×4 at 0.5035 0.5037 0.3582; neighbours 6 O at 2.21–2.33 Å
Ca ×4 at 0.6668 0.9863 0.0262; neighbours 6 O at 2.22–2.38 Å
Ca ×4 at 0.3320 0.0058 0.6915; neighbours 6 O at 2.20–2.33 Å
Sn ×4 at 0.5021 0.5037 0.6534; neighbours 6 O at 1.96–2.08 Å
Sn ×4 at 0.6710 0.0093 0.3200; neighbours 6 O at 1.96–2.10 Å
Sn ×4 at 0.3336 0.9838 0.9867; neighbours 6 O at 1.98–2.10 Å
P ×4 at 0.5247 0.7797 0.7513; neighbours 4 O at 1.49–1.57 Å
P ×4 at 0.7957 0.8305 0.4182; neighbours 4 O at 1.49–1.57 Å
P ×4 at 0.4686 0.8172 0.0843; neighbours 4 O at 1.49–1.57 Å
S ×4 at 0.8522 0.8878 0.7483; neighbours 4 O at 1.44–1.51 Å
S ×4 at 0.6358 0.3252 0.7489; neighbours 4 O at 1.43–1.52 Å
S ×4 at 0.6878 0.2897 0.4176; neighbours 4 O at 1.44–1.51 Å
S ×4 at 0.5168 0.8922 0.4141; neighbours 4 O at 1.43–1.52 Å
S ×4 at 0.3581 0.2630 0.0817; neighbours 4 O at 1.43–1.51 Å
S ×4 at 0.1803 0.8727 0.0823; neighbours 4 O at 1.43–1.51 Å
O ×4 at 0.5484 0.6642 0.7037; neighbours 1 P at 1.55 Å, 1 Sn at 1.96 Å
O ×4 at 0.8844 0.9702 0.6960; neighbours 1 S at 1.51 Å, 1 Sn at 2.06 Å
O ×4 at 0.5737 0.3373 0.6974; neighbours 1 S at 1.52 Å, 1 Sn at 2.08 Å, 1 Na at 2.62 Å
O ×4 at 0.4962 0.2951 0.3053; neighbours 1 P at 1.49 Å, 1 Ca at 2.21 Å, 1 Na at 2.23 Å
O ×4 at 0.1091 0.0774 0.2943; neighbours 1 S at 1.43 Å, 1 Ca at 2.29 Å
O ×4 at 0.4249 0.6307 0.2885; neighbours 1 S at 1.44 Å, 1 Ca at 2.29 Å
O ×4 at 0.7137 0.1957 0.3665; neighbours 1 S at 1.51 Å, 1 Sn at 2.06 Å
O ×4 at 0.5512 0.9801 0.3633; neighbours 1 S at 1.52 Å, 1 Sn at 2.09 Å, 1 Na at 2.61 Å
O ×4 at 0.7279 0.8546 0.3685; neighbours 1 P at 1.55 Å, 1 Sn at 1.96 Å
O ×4 at 0.6406 0.8039 0.9575; neighbours 1 S at 1.44 Å, 1 Ca at 2.30 Å
O ×4 at 0.7696 0.0962 0.9727; neighbours 1 P at 1.49 Å, 1 Ca at 2.22 Å, 1 Na at 2.27 Å
O ×4 at 0.5794 0.1103 0.9605; neighbours 1 S at 1.43 Å, 1 Ca at 2.28 Å
O ×4 at 0.3879 0.1526 0.0366; neighbours 1 S at 1.51 Å, 1 Sn at 2.05 Å
O ×4 at 0.2185 0.9501 0.0304; neighbours 1 S at 1.51 Å, 1 Sn at 2.04 Å
O ×4 at 0.4104 0.8330 0.0284; neighbours 1 P at 1.57 Å, 1 Sn at 2.00 Å, 1 Na at 2.51 Å
O ×4 at 0.3080 0.8130 0.6248; neighbours 1 S at 1.43 Å, 1 Ca at 2.33 Å
O ×4 at 0.4329 0.0973 0.6340; neighbours 1 P at 1.49 Å, 1 Ca at 2.20 Å, 1 Na at 2.30 Å
O ×4 at 0.2458 0.1363 0.6272; neighbours 1 S at 1.43 Å, 1 Ca at 2.28 Å
O ×4 at 0.4446 0.6764 0.6041; neighbours 1 S at 1.49 Å, 1 Sn at 2.08 Å
O ×4 at 0.4588 0.3597 0.5941; neighbours 1 P at 1.57 Å, 1 Sn at 1.98 Å, 1 Na at 2.30 Å
O ×4 at 0.1064 0.0213 0.5977; neighbours 1 S at 1.49 Å, 1 Sn at 2.06 Å
O ×4 at 0.1370 0.9216 0.4000; neighbours 1 S at 1.44 Å, 1 Ca at 2.33 Å
O ×4 at 0.4890 0.7413 0.3970; neighbours 1 S at 1.44 Å, 1 Ca at 2.28 Å
O ×4 at 0.3894 0.3782 0.4021; neighbours 1 P at 1.52 Å, 1 Ca at 2.29 Å, 2 Na at 2.52–2.56 Å
O ×4 at 0.6165 0.1373 0.2600; neighbours 1 P at 1.57 Å, 1 Sn at 1.97 Å, 1 Na at 2.59 Å
O ×4 at 0.6240 0.8402 0.2636; neighbours 1 S at 1.50 Å, 1 Sn at 2.10 Å, 1 Na at 2.41 Å
O ×4 at 0.7841 0.0046 0.2714; neighbours 1 S at 1.50 Å, 1 Sn at 2.06 Å
O ×4 at 0.8082 0.8866 0.0549; neighbours 1 S at 1.45 Å, 1 Ca at 2.38 Å, 1 Na at 2.38 Å
O ×4 at 0.6446 0.2247 0.0674; neighbours 1 S at 1.44 Å, 1 Ca at 2.33 Å
O ×4 at 0.5647 0.8601 0.0759; neighbours 1 P at 1.50 Å, 1 Ca at 2.23 Å, 1 Na at 2.55 Å
O ×4 at 0.2763 0.1632 0.9426; neighbours 1 S at 1.50 Å, 1 Sn at 2.06 Å
O ×4 at 0.2945 0.8477 0.9236; neighbours 1 P at 1.57 Å, 1 Sn at 1.98 Å, 1 Na at 2.45 Å
O ×4 at 0.4363 0.0144 0.9282; neighbours 1 S at 1.50 Å, 1 Sn at 2.10 Å, 1 Na at 2.35 Å
O ×4 at 0.4570 0.8968 0.7312; neighbours 1 P at 1.51 Å, 1 Ca at 2.29 Å, 2 Na at 2.44–2.86 Å
O ×4 at 0.3115 0.2443 0.7331; neighbours 1 S at 1.44 Å, 1 Ca at 2.33 Å
O ×4 at 0.2267 0.8525 0.7324; neighbours 1 S at 1.44 Å, 1 Ca at 2.29 Å
Volume 256.9 Å³ per formula unit, formation energy -2.161 eV/atom

---

### Na5Ca3SnP3S3O24
Space group P1 (No. 1), 117 atoms in the conventional cell
Cell: a = 8.855 Å, b = 8.882 Å, c = 22.714 Å, α = 89.95 °, β = 89.99 °, γ = 61.60 °
Na: neighbours 5 to 8 O at 2.19–3.03 Å
Ca: neighbours 6 to 8 O at 2.20–3.11 Å
Sn: neighbours 6 O at 1.98–2.12 Å
P: neighbours 4 O at 1.50–1.61 Å
S: neighbours 4 O at 1.44–1.51 Å
O: neighbours 0 to 1 S at 1.44–1.51 Å, 0 to 2 Ca at 2.20–3.11 Å, 0 to 3 Na at 2.19–3.03 Å, 0 to 1 P at 1.50–1.61 Å, 0 to 1 Sn at 1.98–2.12 Å
Volume 523.9 Å³ per formula unit, formation energy -2.452 eV/atom

---

### Na7Ca3SnP5SO24
Space group P1 (No. 1), 123 atoms in the conventional cell
Cell: a = 9.043 Å, b = 9.065 Å, c = 21.993 Å, α = 88.99 °, β = 89.52 °, γ = 60.25 °
Na: neighbours 5 to 8 O at 2.18–3.04 Å
Ca: neighbours 6 to 8 O at 2.18–2.98 Å
Sn: neighbours 6 O at 1.99–2.14 Å
P: neighbours 4 O at 1.50–1.60 Å
S: neighbours 4 O at 1.44–1.51 Å
O: neighbours 0 to 1 P at 1.50–1.60 Å, 0 to 2 Ca at 2.18–2.98 Å, 0 to 3 Na at 2.18–3.04 Å, 0 to 1 S at 1.44–1.51 Å, 0 to 1 Sn at 1.99–2.14 Å
Volume 521.7 Å³ per formula unit, formation energy -2.634 eV/atom

---

### Na3CaSn3P5SO24
Space group P1 (No. 1), 111 atoms in the conventional cell
Cell: a = 8.636 Å, b = 8.703 Å, c = 22.336 Å, α = 89.50 °, β = 89.73 °, γ = 60.27 °
Na: neighbours 6 to 8 O at 2.23–3.02 Å
Ca: neighbours 6 O at 2.19–2.38 Å
Sn: neighbours 6 O at 1.97–2.19 Å
P: neighbours 4 O at 1.48–1.58 Å
S: neighbours 4 O at 1.43–1.50 Å
O: neighbours 0 to 1 P at 1.48–1.58 Å, 0 to 1 Ca at 2.19–2.38 Å, 0 to 2 Na at 2.23–3.02 Å, 0 to 1 S at 1.43–1.50 Å, 0 to 1 Sn at 1.97–2.19 Å
Volume 486.0 Å³ per formula unit, formation energy -2.386 eV/atom

---

### Na5Ca2Sn2P5SO24
Space group P1 (No. 1), 117 atoms in the conventional cell
Cell: a = 8.885 Å, b = 8.900 Å, c = 22.042 Å, α = 89.30 °, β = 89.94 °, γ = 60.07 °
Na: neighbours 5 to 8 O at 2.15–3.04 Å
Ca: neighbours 6 to 7 O at 2.16–2.65 Å
Sn: neighbours 6 O at 1.96–2.17 Å
P: neighbours 4 O at 1.49–1.59 Å
S: neighbours 4 O at 1.43–1.52 Å
O: neighbours 0 to 1 S at 1.43–1.52 Å, 0 to 1 Ca at 2.16–2.65 Å, 0 to 3 Na at 2.15–3.04 Å, 0 to 1 P at 1.49–1.59 Å, 0 to 1 Sn at 1.96–2.17 Å
Volume 503.5 Å³ per formula unit, formation energy -2.499 eV/atom